## Relaxed crystal structure (computed, machine-learned potential, ±5 kJ/mol per atom)

Yb2IrIn8
Space group P4/mmm (No. 123), 11 atoms in the conventional cell
Cell: a = 4.587 Å, c = 11.932 Å
Yb ×2 at 0.0000 0.0000 0.1923; neighbours 12 In at 3.17–3.24 Å, 1 Ir at 3.67 Å, 5 Yb at 4.59 Å
In ×4 at 0.5000 0.0000 0.6238; neighbours 2 Ir at 2.73 Å, 7 In at 2.95–3.24 Å, 2 Yb at 3.17 Å
In ×2 at 0.5000 0.5000 0.1924; neighbours 8 In at 3.17–3.24 Å, 4 Yb at 3.24 Å
In ×2 at 0.5000 0.0000 0.0000; neighbours 8 In at 3.24 Å, 4 Yb at 3.24 Å
Ir ×1 at 0.0000 0.0000 0.5000; neighbours 8 In at 2.73 Å, 2 Yb at 3.67 Å
Volume 251.0 Å³ per formula unit, formation energy -463 kJ/mol